Polymorphs of HgPO4 (calculated, ±0.9 kcal/mol)

1) P-1, 79.8 Å³ per formula unit, relative energy 0.0 kcal/mol; a = 6.335 Å, b = 7.175 Å, c = 7.234 Å, α = 81.7 °, β = 79.4 °, γ = 85.3 °
   Hg: 5 to 7 O at 2.07–2.75 Å
   P: 4 O at 1.51–1.55 Å
   O: 1 P at 1.51–1.55 Å, 1 to 2 Hg at 2.07–2.75 Å

2) P2_1/c, 79.8 Å³ per formula unit, relative energy 1.0 kcal/mol; a = 4.568 Å, b = 13.117 Å, c = 6.913 Å, β = 129.6 °
   Hg: 6 O at 2.14–2.72 Å
   P: 4 O at 1.50–1.57 Å
   O: 1 P at 1.50–1.57 Å, 1 to 2 Hg at 2.14–2.72 Å

---

Polymorphs of HgS (±0.3 kcal/mol)

A) P3_221, 46.7 Å³ per formula unit, relative energy 0.0 kcal/mol; a = 4.136 Å, c = 9.454 Å
   Hg (0.280, 0.000, 0.167): 6 S at 2.37–3.26 Å
   S (0.506, 0.000, 0.667): 6 Hg at 2.37–3.26 Å

B) F-43m, 50.1 Å³ per formula unit, relative energy 0.8 kcal/mol; a = 5.851 Å
   Hg (0.250, 0.750, 0.750): 4 S at 2.53 Å
   S (0.000, 0.000, 0.000): 4 Hg at 2.53 Å

C) P3_121, 46.7 Å³ per formula unit, relative energy 0.0 kcal/mol; a = 4.137 Å, c = 9.455 Å
   Hg (0.000, 0.280, 0.667): 6 S at 2.37–3.26 Å
   S (0.000, 0.506, 0.167): 6 Hg at 2.37–3.26 Å

---

Polymorphs of HgSO4 (±0.9 kcal/mol)

a) Pmn2_1, 74.5 Å³ per formula unit, relative energy 0.0 kcal/mol
   Hg: 7 O at 2.22–2.75 Å
   S: 4 O at 1.47–1.48 Å
   O: 1 S at 1.47–1.48 Å, 1 to 2 Hg at 2.22–2.75 Å
b) P2_1/c, 97.9 Å³ per formula unit, relative energy 50.7 kcal/mol
   Hg: 2 O at 2.16–2.73 Å, 1 Hg at 2.51 Å
   S: 4 O at 1.43–1.49 Å
   O: 1 S at 1.43–1.49 Å, 0 to 1 Hg at 2.16–2.73 Å